Reactions of ZnO with oxides of group 5 (computed, machine-learned potential, ±0.2 eV)

{"element": "V", "reaction": "V2O5 + 3 ZnO ⟶ Zn3V2O8", "reaction energy per formula unit formed (eV)": "-0.51"}
{"element": "Nb", "reaction": "Nb2O5 + 3 ZnO ⟶ Zn3Nb2O8", "reaction energy per formula unit formed (eV)": "-0.23"}
{"element": "Ta", "reaction": "Ta2O5 + 3 ZnO ⟶ Zn3Ta2O8", "reaction energy per formula unit formed (eV)": "-0.27"}

---

Reactions of ZnSe with selenides of group 13

| element | reaction | reaction energy per formula unit formed (eV) |
| --- | --- | --- |
| Al | Al2Se3 + ZnSe = ZnAl2Se4 | -0.23 |
| Ga | Ga2Se3 + ZnSe = ZnGa2Se4 | -0.20 |
| In | In2Se3 + ZnSe = ZnIn2Se4 | -0.18 |

---

Reactions of ZnO with oxides of group 14 (±0.12 eV)

| element | reaction | reaction energy per formula unit formed (eV) |
| --- | --- | --- |
| Si | SiO2 + 2 ZnO = Zn2SiO4 | -0.32 |
| Ge | GeO2 + 2 ZnO = Zn2GeO4 | -0.27 |
| Sn | SnO2 + 2 ZnO = Zn2SnO4 | 0.07 |